# Relaxed crystal structure (computed, from a machine-learned potential, ±0.05 eV/atom)

### NdOs4B4
Space group P4_2/n (No. 86), 18 atoms in the conventional cell, origin choice 2
Cell: a = 7.533 Å, c = 3.997 Å
Nd ×2 at 0.2500 0.2500 0.2500; neighbours 12 B at 2.90–3.46 Å, 12 Os at 3.18–3.72 Å, 2 Nd at 4.00 Å
B ×8 at 0.5313 0.4135 0.8615; neighbours 1 B at 1.77 Å, 5 Os at 2.12–2.76 Å, 3 Nd at 2.90–3.46 Å
Os ×8 at 0.8583 0.1062 0.3629; neighbours 5 B at 2.12–2.76 Å, 6 Os at 2.71–2.88 Å, 3 Nd at 3.18–3.72 Å
Volume 113.4 Å³ per formula unit, formation energy -0.347 eV/atom


### Nd2Re3B6
Space group C2/c (No. 15), 44 atoms in the conventional cell
Cell: a = 6.759 Å, b = 10.576 Å, c = 7.513 Å, β = 90.95 °
Nd ×8 at 0.7317 0.1745 0.6736
Re ×4 at 0.5000 0.9143 0.7500
Re ×8 at 0.1026 0.9082 0.9122
B ×8 at 0.8002 0.9549 0.8676
B ×8 at 0.6253 0.7861 0.5198
B ×8 at 0.6027 0.9526 0.4650
Volume 134.2 Å³ per formula unit, formation energy -0.492 eV/atom